## Crystal structures of Cu2ZnAl (calculated, machine-learned potential, ±0.6 kcal/mol)

A) Fm-3m, 51.4 Å³ per formula unit, relative energy 0.0 kcal/mol
   Al: 8 Cu at 2.56 Å, 6 Zn at 2.95 Å
   Zn: 8 Cu at 2.56 Å, 6 Al at 2.95 Å
   Cu: 4 Zn at 2.56 Å, 4 Al at 2.56 Å, 6 Cu at 2.95 Å

B) Cm, 51.8 Å³ per formula unit, relative energy 2.4 kcal/mol
   Al: 7 Cu at 2.54–2.66 Å, 4 Zn at 2.73–3.02 Å, 2 Al at 2.88 Å
   Zn: 7 Cu at 2.55–2.65 Å, 4 Al at 2.73–3.02 Å, 2 Zn at 2.88 Å
   Cu: 4 Al at 2.54–2.59 Å, 3 Zn at 2.55–2.65 Å, 6 Cu at 2.55–3.20 Å
   Cu: 4 Zn at 2.55–2.57 Å, 6 Cu at 2.55–3.20 Å, 3 Al at 2.56–2.66 Å

* * *

## EZn2Al2 in I4/mmm (No. 139): E = La, Ce, Pr, Sm and Eu (±0.05 eV per atom)

compound: LaZn2Al2, CeZn2Al2, PrZn2Al2, SmZn2Al2, EuZn2Al2
a (Å): 4.243, 4.199, 4.172, 4.129, 4.201
c (Å): 10.970, 10.975, 10.989, 10.966, 11.288
energy of formation (eV per formula unit): -2.36, -2.32, -2.33, -2.20, -1.63

* * *

## Relaxed crystal structure (±3 kJ/mol per atom)

### BaZnSiO4
Space group P6_3 (No. 173), 42 atoms in the conventional cell
Cell: a = 9.067 Å, c = 8.675 Å
Ba ×2 at 0.3333 0.6667 0.7236; neighbours 9 O at 2.70–3.58 Å
Ba ×2 at 0.3333 0.6667 0.2257; neighbours 9 O at 2.69–3.01 Å
Ba ×2 at 0.0000 0.0000 0.7546; neighbours 9 O at 2.72–2.99 Å
Zn ×6 at 0.6700 0.9886 0.0364; neighbours 4 O at 1.94–1.96 Å
Si ×6 at 0.9874 0.3275 0.9352; neighbours 4 O at 1.63 Å
O ×6 at 0.3490 0.0684 0.7558; neighbours 1 Si at 1.63 Å, 1 Zn at 1.96 Å, 3 Ba at 2.69–3.58 Å
O ×6 at 0.0968 0.5613 0.4966; neighbours 1 Si at 1.63 Å, 1 Zn at 1.94 Å, 2 Ba at 2.71–3.00 Å
O ×6 at 0.8058 0.5664 0.4512; neighbours 1 Si at 1.63 Å, 1 Zn at 1.94 Å, 2 Ba at 2.70–3.01 Å
O ×6 at 0.8539 0.7667 0.0247; neighbours 1 Si at 1.63 Å, 1 Zn at 1.94 Å, 2 Ba at 2.72–2.99 Å
Volume 102.9 Å³ per formula unit, formation energy −1991 kJ/mol
Same arrangement of atoms: BaMgSiO4